# LiFeS2 polymorphs (computed, ±7 meV/atom)

1) Pmmn, 63.6 Å³ per formula unit, energy above the lowest 17 meV/atom; a = 3.499 Å, b = 4.971 Å, c = 7.315 Å; origin choice 2
   Li (0.750, 0.250, 0.121): 6 S at 2.49–2.68 Å
   Fe (0.250, 0.750, 0.359): 6 S at 2.37–2.50 Å
   S (0.250, 0.250, 0.397): 4 Fe at 2.50 Å, 2 Li at 2.68 Å
   S (0.750, 0.750, 0.140): 2 Fe at 2.37 Å, 4 Li at 2.49–2.59 Å

2) Fd-3m, 63.4 Å³ per formula unit, energy above the lowest 0 meV/atom; a = 10.050 Å; origin choice 2
   Li (0.500, 0.500, 0.500): 6 S at 2.57 Å
   Fe (0.250, 0.250, 0.000): 6 S at 2.46 Å
   S (0.005, 0.245, 0.005): 3 Fe at 2.46 Å, 3 Li at 2.57 Å

3) P-3m1, 57.4 Å³ per formula unit, energy above the lowest 25 meV/atom; a = 3.390 Å, c = 5.766 Å
   Li (0.000, 0.000, 0.500): 6 S at 2.55 Å
   Fe (0.000, 0.000, 0.000): 6 S at 2.32 Å
   S (0.333, 0.667, 0.215): 3 Fe at 2.32 Å, 3 Li at 2.55 Å

# Bond lengths by coordination number

bond      neighbours  average length, median (Å)  average length, middle 80% (Å)  crystals  example
Fe(II)–S  4           2.37                        2.32–2.38                       31        Zn4FeS5
Fe(II)–S  6           2.53                        2.49–2.57                       17        Y4FeS7

# Lowest-energy products of mixtures of solids, 0 K

FeS + Sc2S3 → Sc2FeS4   -0.06 ± 0.16 eV
LiCl + SnCl4: no products of lower energy found

# MgFe2S2O10 polymorphs (±2 kcal/mol)

1) P1, 175.8 Å³ per formula unit, relative energy 3.9 kcal/mol; a = 5.250 Å, b = 5.472 Å, c = 6.825 Å, α = 107.3 °, β = 107.0 °, γ = 94.9 °
   Mg: 6 O at 1.92–2.36 Å
   Fe: 6 O at 1.76–2.41 Å
   S: 4 O at 1.45–1.50 Å
   O: 1 to 2 Fe at 1.76–2.41 Å, 0 to 1 Mg at 1.92–2.36 Å, 0 to 1 S at 1.45–1.50 Å

2) P-1, 169.4 Å³ per formula unit, relative energy 0.0 kcal/mol; a = 5.095 Å, b = 5.462 Å, c = 6.990 Å, α = 67.9 °, β = 71.3 °, γ = 89.1 °
   Mg: 6 O at 2.03–2.12 Å
   Fe: 6 O at 1.85–2.14 Å
   S: 4 O at 1.45–1.50 Å
   O: 0 to 1 S at 1.45–1.50 Å, 0 to 1 Mg at 2.03–2.12 Å, 1 to 2 Fe at 1.85–2.14 Å